Relaxed crystal structures (computed, from a machine-learned potential, ±0.03 eV per atom)

CuCrTiS4
Space group Pnma (No. 62), 28 atoms in the conventional cell
Cell: a = 11.808 Å, b = 7.019 Å, c = 5.763 Å
Ti ×4 at 0.7487 0.2500 0.0392; neighbours 6 S at 2.37–2.59 Å
Cr ×4 at 0.0000 0.5000 0.5000; neighbours 6 S at 2.36–2.43 Å
Cu ×4 at 0.9027 0.7500 0.9070; neighbours 4 S at 2.21–2.34 Å
S ×8 at 0.8312 0.4881 0.7391; neighbours 1 Cu at 2.24 Å, 2 Ti at 2.37–2.59 Å, 1 Cr at 2.42 Å
S ×4 at 0.9176 0.2500 0.2633; neighbours 1 Cu at 2.34 Å, 1 Ti at 2.38 Å, 2 Cr at 2.43 Å
S ×4 at 0.9148 0.7500 0.2900; neighbours 1 Cu at 2.21 Å, 2 Cr at 2.36 Å, 1 Ti at 2.41 Å
Volume 119.4 Å³ per formula unit, formation energy -7.13 eV per formula unit

CuCrTiS4
Space group P1 (No. 1), 28 atoms in the conventional cell
Cell: a = 3.397 Å, b = 11.426 Å, c = 12.783 Å, α = 88.04 °, β = 89.05 °, γ = 83.73 °
Ti ×1 at 0.7864 0.1133 0.9377; neighbours 6 S at 2.36–2.45 Å
Ti ×1 at 0.0170 0.8173 0.6460; neighbours 5 S at 2.27–2.47 Å, 1 Cu at 2.73 Å
Ti ×1 at 0.7570 0.1570 0.3393; neighbours 6 S at 2.28–3.31 Å
Ti ×1 at 0.9260 0.6659 0.1484; neighbours 5 S at 2.30–2.51 Å
Cr ×1 at 0.3448 0.8961 0.0578; neighbours 6 S at 2.36–2.53 Å
Cr ×1 at 0.6083 0.5939 0.5652; neighbours 6 S at 2.36–2.48 Å
Cr ×1 at 0.1928 0.3721 0.4505; neighbours 6 S at 2.34–2.47 Å
Cr ×1 at 0.2122 0.3500 0.8091; neighbours 6 S at 2.33–2.65 Å
Cu ×1 at 0.7922 0.9320 0.4620; neighbours 4 S at 2.30–2.42 Å, 1 Ti at 2.73 Å
Cu ×1 at 0.2784 0.1644 0.6377; neighbours 5 S at 2.29–2.54 Å
Cu ×1 at 0.4472 0.6123 0.9771; neighbours 4 S at 2.26–2.40 Å
Cu ×1 at 0.9920 0.4410 0.0241; neighbours 4 S at 2.27–2.42 Å
S ×1 at 0.4851 0.9677 0.6230; neighbours 2 Cu at 2.29–2.32 Å, 2 Ti at 2.37–2.47 Å
S ×1 at 0.2843 0.0077 0.3544; neighbours 2 Cu at 2.30–2.36 Å, 2 Ti at 2.34–2.47 Å
S ×1 at 0.4545 0.5119 0.1404; neighbours 3 Cu at 2.35–2.42 Å, 2 Ti at 2.38–2.51 Å
S ×1 at 0.6628 0.4784 0.8577; neighbours 2 Cu at 2.26–2.42 Å, 2 Cr at 2.33 Å
S ×1 at 0.3269 0.9795 0.8847; neighbours 2 Ti at 2.36–2.42 Å, 1 Cr at 2.38 Å
S ×1 at 0.7959 0.0244 0.1127; neighbours 2 Cr at 2.36 Å, 2 Ti at 2.42–3.31 Å
S ×1 at 0.6508 0.5055 0.4008; neighbours 3 Cr at 2.34–2.36 Å
S ×1 at 0.1574 0.4584 0.6226; neighbours 4 Cr at 2.38–2.65 Å
S ×1 at 0.3712 0.7833 0.2217; neighbours 2 Ti at 2.35–2.39 Å, 1 Cr at 2.42 Å
S ×1 at 0.7676 0.2094 0.7631; neighbours 2 Cu at 2.37–2.43 Å, 2 Cr at 2.42 Å, 1 Ti at 2.45 Å
S ×1 at 0.5572 0.7038 0.7264; neighbours 2 Ti at 2.34–2.36 Å, 1 Cr at 2.44 Å
S ×1 at 0.2052 0.2878 0.2749; neighbours 2 Ti at 2.37–2.40 Å, 1 Cr at 2.47 Å
S ×1 at 0.9049 0.7575 0.9849; neighbours 1 Ti at 2.30 Å, 2 Cu at 2.34–2.40 Å, 2 Cr at 2.50–2.53 Å
S ×1 at 0.2251 0.2540 0.9835; neighbours 1 Cu at 2.27 Å, 2 Ti at 2.40–2.43 Å, 1 Cr at 2.45 Å
S ×1 at 0.0541 0.7283 0.4894; neighbours 1 Ti at 2.27 Å, 1 Cu at 2.42 Å, 2 Cr at 2.44–2.48 Å
S ×1 at 0.7428 0.2272 0.5047; neighbours 1 Ti at 2.28 Å, 2 Cu at 2.44–2.54 Å, 2 Cr at 2.45 Å
Volume 123.2 Å³ per formula unit, formation energy -6.58 eV per formula unit

---

Relaxed crystal structures (±0.7 kcal/mol per atom)

CuCrTiS4
Space group P2_1 (No. 4), 28 atoms in the conventional cell
Cell: a = 5.939 Å, b = 6.894 Å, c = 12.479 Å, β = 99.60 °
Ti ×2 at 0.5109 0.7633 0.0030; neighbours 6 S at 2.33–2.51 Å
Ti ×2 at 0.9896 0.2228 0.5119; neighbours 6 S at 2.29–2.69 Å
Cr ×2 at 0.0005 0.0004 0.9933; neighbours 6 S at 2.37–2.48 Å
Cr ×2 at 0.4946 0.0025 0.5000; neighbours 6 S at 2.37–2.42 Å
Cu ×2 at 0.2359 0.0128 0.7064; neighbours 4 S at 2.22–2.39 Å
Cu ×2 at 0.0797 0.9999 0.2118; neighbours 4 S at 2.19–2.35 Å
S ×2 at 0.2075 0.7515 0.1111; neighbours 1 Cu at 2.32 Å, 2 Cr at 2.38–2.45 Å, 1 Ti at 2.43 Å
S ×2 at 0.6290 0.2492 0.3899; neighbours 1 Cu at 2.39 Å, 2 Cr at 2.40 Å, 1 Ti at 2.42 Å
S ×2 at 0.7936 0.7506 0.8873; neighbours 1 Cu at 2.32 Å, 2 Cr at 2.38–2.47 Å, 1 Ti at 2.39 Å
S ×2 at 0.3747 0.2536 0.6109; neighbours 1 Cu at 2.28 Å, 2 Cr at 2.40–2.41 Å, 1 Ti at 2.42 Å
S ×2 at 0.2938 0.9997 0.8863; neighbours 1 Cu at 2.22 Å, 1 Cr at 2.37 Å, 2 Ti at 2.41–2.45 Å
S ×2 at 0.8627 0.9889 0.6176; neighbours 2 Ti at 2.29–2.69 Å, 1 Cu at 2.31 Å, 1 Cr at 2.42 Å
S ×2 at 0.7066 0.0040 0.1127; neighbours 2 Ti at 2.33–2.51 Å, 1 Cu at 2.35 Å, 1 Cr at 2.48 Å
S ×2 at 0.1287 0.0011 0.3899; neighbours 1 Cu at 2.19 Å, 1 Cr at 2.37 Å, 2 Ti at 2.40–2.44 Å
Volume 125.9 Å³ per formula unit, formation energy -163 kcal/mol

CuCrTiS4
Space group P2_1/m (No. 11), 14 atoms in the conventional cell
Cell: a = 5.874 Å, b = 3.432 Å, c = 11.442 Å, β = 90.52 °
Ti ×2 at 0.7450 0.7500 0.9954; neighbours 6 S at 2.41–2.46 Å
Cr ×2 at 0.7677 0.7500 0.5081; neighbours 6 S at 2.35–2.44 Å
Cu ×2 at 0.2633 0.2500 0.7405; neighbours 6 S at 2.39–2.56 Å
S ×2 at 0.9210 0.2500 0.6249; neighbours 3 Cr at 2.35–2.39 Å, 1 Cu at 2.40 Å
S ×2 at 0.5809 0.2500 0.8723; neighbours 1 Cu at 2.39 Å, 3 Ti at 2.41–2.45 Å
S ×2 at 0.4155 0.7500 0.6111; neighbours 3 Cr at 2.39–2.44 Å, 2 Cu at 2.44 Å
S ×2 at 0.0832 0.7500 0.8772; neighbours 3 Ti at 2.41–2.46 Å, 2 Cu at 2.56 Å
Volume 115.3 Å³ per formula unit, formation energy -160 kcal/mol

CuCrTiS4
Space group P-1 (No. 2), 28 atoms in the conventional cell
Cell: a = 5.737 Å, b = 6.915 Å, c = 11.968 Å, α = 90.17 °, β = 90.53 °, γ = 90.91 °
Ti ×1 at 0.5000 0.0000 0.0000; neighbours 6 S at 2.38–2.47 Å
Ti ×1 at 0.0000 0.5000 0.5000; neighbours 6 S at 2.37–2.47 Å
Ti ×2 at 0.5227 0.2372 0.7484; neighbours 6 S at 2.38–2.57 Å
Cr ×1 at 0.0000 0.0000 0.5000; neighbours 6 S at 2.36–2.43 Å
Cr ×1 at 0.5000 0.5000 0.0000; neighbours 6 S at 2.37–2.43 Å
Cr ×2 at 0.0120 0.7395 0.7544; neighbours 6 S at 2.38–2.47 Å
Cu ×2 at 0.8932 0.2408 0.9068; neighbours 4 S at 2.22–2.28 Å
Cu ×2 at 0.4012 0.7393 0.5882; neighbours 4 S at 2.21–2.28 Å
S ×2 at 0.7347 0.9772 0.8284; neighbours 1 Cu at 2.23 Å, 2 Ti at 2.38–2.47 Å, 1 Cr at 2.47 Å
S ×2 at 0.2299 0.9996 0.6695; neighbours 1 Cu at 2.28 Å, 2 Cr at 2.41 Å, 1 Ti at 2.51 Å
S ×2 at 0.7682 0.5164 0.3292; neighbours 1 Cu at 2.24 Å, 1 Cr at 2.41 Å, 2 Ti at 2.43–2.57 Å
S ×2 at 0.2683 0.4951 0.1693; neighbours 1 Cu at 2.25 Å, 1 Ti at 2.39 Å, 2 Cr at 2.43–2.45 Å
S ×2 at 0.2546 0.7442 0.9176; neighbours 1 Cu at 2.28 Å, 2 Cr at 2.39–2.42 Å, 1 Ti at 2.44 Å
S ×2 at 0.7568 0.2426 0.5856; neighbours 1 Cu at 2.27 Å, 2 Ti at 2.38–2.47 Å, 1 Cr at 2.43 Å
S ×2 at 0.2799 0.2478 0.9138; neighbours 1 Cu at 2.22 Å, 1 Cr at 2.37 Å, 2 Ti at 2.38–2.43 Å
S ×2 at 0.7861 0.7483 0.5872; neighbours 1 Cu at 2.21 Å, 2 Cr at 2.36 Å, 1 Ti at 2.37 Å
Volume 118.7 Å³ per formula unit, formation energy -162 kcal/mol